Cs3BiF6 polymorphs (calculated, ±1.5 kcal/mol)

A) R3m, 382.1 Å³ per formula unit, energy above the lowest 16.0 kcal/mol; a = 11.841 Å, c = 9.442 Å
   Cs (0.496, 0.504, 0.492): 6 F at 2.95–3.16 Å
   Bi (0.333, 0.667, 0.696): 6 F at 2.17–2.32 Å
   F (0.831, 0.415, 0.218): 1 Bi at 2.17 Å, 3 Cs at 2.95–3.16 Å
   F (0.787, 0.894, 0.113): 1 Bi at 2.32 Å, 3 Cs at 2.96–3.09 Å
B) Fm-3m, 250.1 Å³ per formula unit, energy above the lowest 0.0 kcal/mol; a = 10.002 Å
   Cs (0.250, 0.250, 0.250): 12 F at 3.55 Å
   Cs (0.000, 0.500, 0.500): 6 F at 2.76 Å
   Bi (0.500, 0.000, 0.000): 6 F at 2.24 Å
   F (0.724, 0.000, 0.000): 1 Bi at 2.24 Å, 5 Cs at 2.76–3.55 Å